Relaxed crystal structures (calculated, from a machine-learned potential, ±0.03 eV/atom)

Li3Cu3P2O8
Space group Pm (No. 6), 16 atoms in the conventional cell
Cell: a = 5.064 Å, b = 6.184 Å, c = 5.293 Å, β = 90.87 °
Li ×1 at 0.4968 0.0000 0.1567; neighbours 4 O at 1.99–2.05 Å
Li ×2 at 0.4831 0.7494 0.6737; neighbours 4 O at 1.96–2.01 Å
Cu ×2 at 0.0218 0.7313 0.3563; neighbours 4 O at 2.03–2.21 Å
Cu ×1 at 0.9990 0.5000 0.7860; neighbours 4 O at 2.03–2.21 Å
P ×1 at 0.9836 0.0000 0.8378; neighbours 4 O at 1.53–1.55 Å
P ×1 at 0.5071 0.5000 0.1653; neighbours 4 O at 1.53–1.55 Å
O ×1 at 0.8868 0.0000 0.1103; neighbours 1 P at 1.53 Å, 1 Li at 1.99 Å, 2 Cu at 2.21 Å
O ×1 at 0.2869 0.0000 0.8234; neighbours 1 P at 1.54 Å, 3 Li at 2.01–2.05 Å
O ×2 at 0.8643 0.8010 0.6997; neighbours 1 P at 1.55 Å, 1 Li at 1.96 Å, 2 Cu at 2.03 Å
O ×2 at 0.4166 0.7060 0.3060; neighbours 1 P at 1.55 Å, 2 Li at 1.99–2.03 Å, 1 Cu at 2.03 Å
O ×1 at 0.8092 0.5000 0.1585; neighbours 1 P at 1.53 Å, 3 Cu at 2.07–2.21 Å
O ×1 at 0.4017 0.5000 0.8907; neighbours 1 P at 1.54 Å, 2 Li at 1.97 Å, 1 Cu at 2.11 Å
Volume 165.8 Å³ per formula unit, formation energy -2.045 eV/atom

LiCuPO4
Space group P2_1/c (No. 14), 28 atoms in the conventional cell
Cell: a = 4.772 Å, b = 9.078 Å, c = 7.541 Å, β = 123.66 °
Li ×4 at 0.6648 0.3479 0.6869; neighbours 5 O at 2.00–2.47 Å
Cu ×2 at 0.5000 0.0000 0.5000; neighbours 6 O at 1.94–2.42 Å
Cu ×2 at 0.0000 0.5000 0.5000; neighbours 4 O at 1.93–1.95 Å
P ×4 at 0.1583 0.1756 0.6886; neighbours 4 O at 1.53–1.55 Å
O ×4 at 0.8298 0.1198 0.4921; neighbours 1 P at 1.53 Å, 1 Cu at 1.94 Å, 1 Li at 2.00 Å
O ×4 at 0.7641 0.5986 0.6073; neighbours 1 P at 1.54 Å, 1 Cu at 1.93 Å, 2 Li at 2.08–2.47 Å
O ×4 at 0.4656 0.1505 0.6762; neighbours 1 P at 1.54 Å, 1 Cu at 1.97 Å, 1 Li at 2.01 Å
O ×4 at 0.1084 0.3430 0.7051; neighbours 1 P at 1.55 Å, 2 Cu at 1.95–2.42 Å, 1 Li at 2.04 Å
Volume 68.0 Å³ per formula unit, formation energy -2.146 eV/atom

LiCuPO4
Space group P-1 (No. 2), 84 atoms in the conventional cell
Cell: a = 7.389 Å, b = 8.643 Å, c = 14.610 Å, α = 92.18 °, β = 91.42 °, γ = 98.22 °
Li ×2 at 0.0411 0.3011 0.0861; neighbours 4 O at 1.91–2.09 Å
Li ×2 at 0.0134 0.2340 0.3900; neighbours 4 O at 2.02–2.12 Å
Li ×2 at 0.1541 0.2330 0.7558; neighbours 4 O at 1.90–2.46 Å
Li ×2 at 0.5787 0.2263 0.7452; neighbours 4 O at 1.89–2.12 Å
Li ×2 at 0.4727 0.2255 0.0882; neighbours 4 O at 1.85–2.16 Å
Li ×2 at 0.5045 0.2968 0.4235; neighbours 4 O at 1.95–2.14 Å
Cu ×2 at 0.3526 0.0707 0.5852; neighbours 4 O at 1.88–1.95 Å
Cu ×2 at 0.1828 0.0616 0.2032; neighbours 5 O at 1.89–2.21 Å
Cu ×2 at 0.3144 0.0918 0.9142; neighbours 5 O at 1.90–2.18 Å
Cu ×2 at 0.8208 0.3841 0.5758; neighbours 4 O at 1.92–1.99 Å
Cu ×2 at 0.7204 0.4158 0.2396; neighbours 5 O at 1.91–2.16 Å
Cu ×2 at 0.8175 0.3909 0.8888; neighbours 5 O at 1.90–2.20 Å
P ×2 at 0.7320 0.0294 0.6035; neighbours 4 O at 1.52–1.55 Å
P ×2 at 0.7400 0.0646 0.2317; neighbours 4 O at 1.51–1.57 Å
P ×2 at 0.7344 0.1204 0.9353; neighbours 4 O at 1.53–1.57 Å
P ×2 at 0.2155 0.3901 0.5707; neighbours 4 O at 1.53 Å
P ×2 at 0.3049 0.4099 0.2630; neighbours 4 O at 1.53–1.55 Å
P ×2 at 0.2420 0.4570 0.9155; neighbours 4 O at 1.52–1.58 Å
O ×2 at 0.4622 0.0667 0.3990; neighbours 1 P at 1.55 Å, 1 Cu at 1.95 Å, 1 Li at 1.99 Å
O ×2 at 0.1424 0.0503 0.3329; neighbours 1 P at 1.55 Å, 1 Cu at 1.93 Å, 1 Li at 2.12 Å
O ×2 at 0.2383 0.0505 0.0552; neighbours 1 P at 1.53 Å, 1 Li at 2.16 Å, 2 Cu at 2.18–2.21 Å
O ×2 at 0.8897 0.0161 0.1663; neighbours 1 P at 1.57 Å, 2 Cu at 1.99–2.20 Å, 1 Li at 2.46 Å
O ×2 at 0.5843 0.0850 0.1637; neighbours 1 P at 1.53 Å, 1 Li at 1.93 Å, 1 Cu at 2.10 Å
O ×2 at 0.3214 0.0884 0.7164; neighbours 1 P at 1.57 Å, 1 Cu at 1.94 Å, 2 Li at 1.96–2.12 Å
O ×2 at 0.8039 0.0352 0.5073; neighbours 1 P at 1.52 Å, 1 Cu at 1.88 Å
O ×2 at 0.7547 0.1499 0.8307; neighbours 1 P at 1.57 Å, 1 Li at 1.98 Å, 2 Cu at 2.00–2.20 Å
O ×2 at 0.5509 0.1598 0.9677; neighbours 1 P at 1.53 Å, 1 Cu at 1.90 Å, 1 Li at 1.96 Å
O ×2 at 0.8069 0.2073 0.2924; neighbours 1 P at 1.51 Å, 1 Li at 2.04 Å, 1 Cu at 2.16 Å
O ×2 at 0.7200 0.1969 0.6415; neighbours 1 P at 1.55 Å, 1 Li at 1.89 Å, 1 Cu at 1.98 Å
O ×2 at 0.8827 0.2413 0.9816; neighbours 1 P at 1.53 Å, 1 Li at 1.91 Å, 1 Cu at 2.01 Å
O ×2 at 0.3594 0.2838 0.5485; neighbours 1 P at 1.53 Å, 1 Cu at 1.93 Å, 1 Li at 2.14 Å
O ×2 at 0.2573 0.2930 0.8758; neighbours 1 P at 1.53 Å, 1 Li at 1.92 Å, 1 Cu at 1.95 Å
O ×2 at 0.2134 0.2815 0.1933; neighbours 1 P at 1.55 Å, 1 Cu at 1.89 Å, 1 Li at 2.02 Å
O ×2 at 0.0343 0.3222 0.5204; neighbours 1 P at 1.54 Å, 1 Cu at 1.92 Å, 1 Li at 2.02 Å
O ×2 at 0.1821 0.4009 0.6743; neighbours 1 P at 1.54 Å, 1 Li at 1.90 Å, 1 Cu at 2.02 Å
O ×2 at 0.2149 0.4486 0.0183; neighbours 1 P at 1.52 Å, 1 Cu at 1.95 Å, 1 Li at 1.99 Å
O ×2 at 0.1874 0.4226 0.3471; neighbours 1 P at 1.53 Å, 1 Cu at 1.99 Å, 1 Li at 2.05 Å
O ×2 at 0.6725 0.4362 0.7871; neighbours 1 P at 1.53 Å, 1 Cu at 1.90 Å, 1 Li at 1.92 Å
O ×2 at 0.4906 0.3729 0.2980; neighbours 1 P at 1.53 Å, 1 Cu at 1.91 Å, 1 Li at 1.98 Å
O ×2 at 0.7177 0.4459 0.4634; neighbours 1 P at 1.54 Å, 1 Cu at 1.92 Å, 1 Li at 1.95 Å
O ×2 at 0.5985 0.4241 0.1128; neighbours 1 P at 1.53 Å, 1 Li at 1.85 Å, 1 Cu at 2.05 Å
O ×2 at 0.9205 0.4875 0.1406; neighbours 1 P at 1.58 Å, 1 Li at 2.09 Å, 2 Cu at 2.13 Å
Volume 76.9 Å³ per formula unit, formation energy -2.074 eV/atom